Crystal structures (calculated, from a machine-learned potential, ±5 kJ/mol per atom)

### FeZr3F6
Space group P1 (No. 1), 10 atoms in the conventional cell
Cell: a = 5.292 Å, b = 5.383 Å, c = 5.479 Å, α = 100.03 °, β = 99.84 °, γ = 92.36 °
Zr ×1; neighbours 4 F at 2.08–2.14 Å
Zr ×1; neighbours 4 F at 2.08–2.13 Å
Zr ×1; neighbours 4 F at 2.09–2.18 Å
Fe ×1; neighbours 1 F at 2.34 Å
F ×1; neighbours 2 Zr at 2.08–2.12 Å
F ×1; neighbours 2 Zr at 2.10–2.13 Å
F ×1; neighbours 2 Zr at 2.09–2.11 Å
F ×1; neighbours 2 Zr at 2.08–2.09 Å
F ×1; neighbours 2 Zr at 2.14–2.18 Å, 1 Fe at 2.34 Å
F ×1; neighbours 2 Zr at 2.09 Å
Volume 151.0 Å³ per formula unit, formation energy -2521 kJ/mol

---

### Na3CoBSiO7
Space group P2_1/m (No. 11), 26 atoms in the conventional cell
Cell: a = 5.140 Å, b = 6.228 Å, c = 8.841 Å, β = 92.56 °
Na ×2; neighbours 6 O at 2.33–2.91 Å
Na ×4; neighbours 7 O at 2.25–2.79 Å
Co ×2; neighbours 6 O at 1.87–1.93 Å
Si ×2; neighbours 4 O at 1.60–1.64 Å
B ×2; neighbours 3 O at 1.32–1.40 Å
O ×2; neighbours 1 B at 1.32 Å, 4 Na at 2.25–2.78 Å
O ×2; neighbours 1 B at 1.39 Å, 1 Co at 1.90 Å, 3 Na at 2.33–2.54 Å
O ×2; neighbours 1 B at 1.40 Å, 1 Co at 1.87 Å, 3 Na at 2.27–2.91 Å
O ×4; neighbours 1 Si at 1.64 Å, 1 Co at 1.87 Å, 3 Na at 2.40–2.79 Å
O ×2; neighbours 1 Si at 1.63 Å, 1 Co at 1.93 Å, 2 Na at 2.52 Å
O ×2; neighbours 1 Si at 1.60 Å, 1 Co at 1.88 Å, 2 Na at 2.25 Å
Volume 141.4 Å³ per formula unit, formation energy -2736 kJ/mol

---

### GaP3N3Cl9
Space group P2_1/c (No. 14), 128 atoms in the conventional cell
Cell: a = 11.703 Å, b = 10.775 Å, c = 23.670 Å, β = 91.88 °
Ga ×4; neighbours 1 N at 2.04 Å, 3 Cl at 2.15 Å
Ga ×4; neighbours 1 N at 2.04 Å, 3 Cl at 2.15 Å
P ×4; neighbours 2 N at 1.58 Å, 2 Cl at 1.98 Å
P ×4; neighbours 2 N at 1.56–1.64 Å, 2 Cl at 1.96–1.98 Å
P ×4; neighbours 2 N at 1.57 Å, 2 Cl at 1.97–2.00 Å
P ×4; neighbours 2 N at 1.56–1.64 Å, 2 Cl at 1.96–1.98 Å
P ×4; neighbours 2 N at 1.56–1.64 Å, 2 Cl at 1.97 Å
P ×4; neighbours 2 N at 1.56–1.64 Å, 2 Cl at 1.96–1.98 Å
N ×4; neighbours 2 P at 1.56–1.58 Å
N ×4; neighbours 2 P at 1.64 Å, 1 Ga at 2.04 Å
N ×4; neighbours 2 P at 1.56 Å
N ×4; neighbours 2 P at 1.64 Å, 1 Ga at 2.04 Å
N ×4; neighbours 2 P at 1.56–1.58 Å
N ×4; neighbours 2 P at 1.56–1.58 Å
Cl ×4; neighbours 1 Ga at 2.15 Å
Cl ×4; neighbours 1 Ga at 2.15 Å
Cl ×4; neighbours 1 Ga at 2.15 Å
Cl ×4; neighbours 1 P at 1.97 Å
Cl ×4; neighbours 1 P at 1.98 Å
Cl ×4; neighbours 1 P at 1.98 Å
Cl ×4; neighbours 1 P at 1.98 Å
Cl ×4; neighbours 1 P at 1.98 Å
Cl ×4; neighbours 1 P at 1.96 Å
Cl ×4; neighbours 1 P at 1.98 Å
Cl ×4; neighbours 1 P at 1.98 Å
Cl ×4; neighbours 1 Ga at 2.15 Å
Cl ×4; neighbours 1 P at 2.00 Å
Cl ×4; neighbours 1 P at 1.96 Å
Cl ×4; neighbours 1 P at 1.97 Å
Cl ×4; neighbours 1 Ga at 2.15 Å
Cl ×4; neighbours 1 Ga at 2.15 Å
Cl ×4; neighbours 1 P at 1.96 Å
Volume 372.9 Å³ per formula unit, formation energy -1321 kJ/mol

---

### PtHg3
Space group Pm-3m (No. 221), 4 atoms in the conventional cell
Cell: a = 4.200 Å
Hg ×3; neighbours 4 Pt at 2.97 Å, 8 Hg at 2.97 Å
Pt ×1; neighbours 12 Hg at 2.97 Å
Volume 74.1 Å³ per formula unit, formation energy 9 kJ/mol
Same arrangement of atoms: Rb3Os, Pm3Dy, Mn3Sb, Eu3Cr

---

### CH2N5
Space group C2/c (No. 15), 64 atoms in the conventional cell
Cell: a = 12.201 Å, b = 5.485 Å, c = 9.790 Å, β = 115.27 °
H ×8; neighbours 1 N at 1.03 Å
H ×8; neighbours 1 N at 1.03 Å
C ×8; neighbours 3 N at 1.33–1.36 Å
N ×8; neighbours 1 H at 1.03 Å, 1 C at 1.34 Å, 1 N at 1.35 Å
N ×8; neighbours 1 C at 1.33 Å, 1 N at 1.36 Å
N ×8; neighbours 1 H at 1.03 Å, 1 C at 1.36 Å, 1 N at 1.39 Å
N ×8; neighbours 2 N at 1.28–1.35 Å
N ×8; neighbours 2 N at 1.28–1.36 Å
Volume 74.1 Å³ per formula unit, formation energy 252 kJ/mol

---

### NdIr2Ge2
Space group P4/nmm (No. 129), 10 atoms in the conventional cell
Cell: a = 4.225 Å, c = 10.007 Å
Nd ×2; neighbours 9 Ir at 3.21–3.72 Å, 9 Ge at 3.23–3.87 Å, 4 Nd at 4.22 Å
Ge ×2; neighbours 4 Ir at 2.47 Å, 4 Nd at 3.23 Å
Ge ×2; neighbours 5 Ir at 2.42–2.49 Å, 5 Nd at 3.23–3.87 Å
Ir ×2; neighbours 4 Ge at 2.49 Å, 4 Ir at 2.99 Å, 4 Nd at 3.32 Å
Ir ×2; neighbours 5 Ge at 2.42–2.47 Å, 5 Nd at 3.21–3.72 Å
Volume 89.3 Å³ per formula unit, formation energy -402 kJ/mol
Same arrangement of atoms: CePd2Al2, LaIr2Si2, ThAu2Al2, CePd2Ga2